Crystal structure (calculated, ±1.2 kcal/mol per atom)

### MoH4O5
Space group P1 (No. 1), 20 atoms in the conventional cell
Cell: a = 4.000 Å, b = 6.292 Å, c = 7.668 Å, α = 80.26 °, β = 89.71 °, γ = 89.68 °
Mo ×1 at 0.0478 0.9931 0.7194; neighbours 6 O at 1.71–2.29 Å
Mo ×1 at 0.9077 0.9695 0.2255; neighbours 6 O at 1.72–2.29 Å
H ×1 at 0.4829 0.6063 0.1338; neighbours 1 O at 0.96 Å
H ×1 at 0.7697 0.6101 0.9048; neighbours 1 O at 1.02 Å
H ×1 at 0.2852 0.5717 0.9679; neighbours 1 O at 0.97 Å
H ×1 at 0.4761 0.4019 0.5853; neighbours 1 O at 0.96 Å
H ×1 at 0.3036 0.5897 0.4596; neighbours 1 O at 0.98 Å
H ×1 at 0.8105 0.6081 0.3984; neighbours 1 O at 1.00 Å
H ×1 at 0.9662 0.5427 0.7418; neighbours 1 O at 0.97 Å
H ×1 at 0.9976 0.3999 0.2531; neighbours 1 O at 0.99 Å
O ×1 at 0.9758 0.9581 0.0019; neighbours 2 Mo at 1.75–2.16 Å
O ×1 at 0.9883 0.9448 0.5022; neighbours 2 Mo at 1.76–2.13 Å
O ×1 at 0.4917 0.5339 0.0330; neighbours 2 H at 0.96 Å
O ×1 at 0.4988 0.5519 0.5346; neighbours 2 H at 0.96 Å
O ×1 at 0.4796 0.9672 0.7463; neighbours 2 Mo at 1.74–2.29 Å
O ×1 at 0.4796 0.9499 0.2450; neighbours 2 Mo at 1.72–2.29 Å
O ×1 at 0.9830 0.2658 0.6993; neighbours 1 Mo at 1.71 Å
O ×1 at 0.9651 0.6490 0.8206; neighbours 2 H at 0.97–1.02 Å, 1 Mo at 2.20 Å
O ×1 at 0.9766 0.6526 0.3020; neighbours 1 H at 1.00 Å, 1 Mo at 2.00 Å
O ×1 at 0.9728 0.2537 0.2237; neighbours 1 H at 0.99 Å, 1 Mo at 1.81 Å
Volume 95.1 Å³ per formula unit, formation energy -321 kcal/mol